## Bond lengths by coordination number (calculated)

| bond | neighbours | average length, median (Å) | average length, middle 80% (Å) | crystals | example |
| --- | --- | --- | --- | --- | --- |
| Rb(I)–S | 6 | 3.33 | 3.27–3.39 | 10 | RbGdS2 |
| Rb(I)–S | 8 | 3.48 | 3.45–3.51 | 4 | RbGaS2 |

* * *

## Lowest-energy products of mixtures of solids, 0 K

3 Rb2S + 2 Y → 5 Rb + YS + RbYS2
Formation energies (eV): Rb2S −3.636; Y 0.000; Rb 0.000; YS −4.572; RbYS2 −8.744.
ΔE = 5×(0.000) + 1×(−4.572) + 1×(−8.744) − 3×(−3.636) − 2×(0.000) ≈ −2.41 ± 0.4 eV

NdI3 + AsI3: no products of lower energy found

* * *

## Solid-state reactions, energies at 0 K

3 Rb2S + Nd2Te3 → 3 Rb2Te + Nd2S3   -303 ± 40 kJ/mol
Li2Se + K2S → Li2S + K2Se   -34 ± 17 kJ/mol

* * *

## Lowest-energy products of mixtures of solids, 0 K

Rb2S + Na = Rb + RbNaS   -22 ± 13 kJ/mol
YF3 + SnF2: no products of lower energy found
3 Hg2I2 + 2 SbI3 = 2 Sb + 6 HgI2   -33 ± 40 kJ/mol
TiCl4 + YCl3: no products of lower energy found

* * *

## Solid-state reactions, energies at 0 K

Rb2S + CdI2 → 2 RbI + CdS   -2.75 ± 0.14 eV
3 Li2S + Nd2Te3 → 3 Li2Te + Nd2S3   -0.40 ± 0.4 eV
3 ZnSe + 2 GaI3 → 3 ZnI2 + Ga2Se3   -0.27 ± 0.4 eV
3 K2O + Y2Te3 → 3 K2Te + Y2O3   -11.31 ± 0.4 eV

* * *

## Bond lengths by coordination number

bond,neighbours,"average length, median (Å)","average length, middle 80% (Å)",crystals,example
Rb–S,4,3.26,3.15–3.34,7,Rb2CuNbS2
Rb–S,5,3.42,3.26–3.57,8,Rb4Ag2MgV2S8
Rb–S,6,3.31,3.26–3.46,50,RbCeS2
Rb–S,7,3.42,3.35–3.51,23,Rb2Cd3S4
Rb–S,8,3.47,3.38–3.56,56,Rb2Zn3S4
Rb–S,9,3.45,3.39–3.57,15,Rb6Ta4S25
Rb–S,10,3.59,3.43–3.71,15,RbAu3Sb2S5